# Relaxed crystal structures (computed, machine-learned potential, ±0.7 kcal/mol per atom)

### Na15Mg2Ta10Si15P3O72
Space group P1 (No. 1), 117 atoms in the conventional cell
Cell: a = 8.857 Å, b = 8.870 Å, c = 22.174 Å, α = 89.80 °, β = 89.84 °, γ = 60.07 °
Na: neighbours 6 to 8 O at 2.23–3.03 Å
Mg: neighbours 6 O at 1.97–2.31 Å
Ta: neighbours 6 O at 1.87–2.13 Å
Si: neighbours 4 O at 1.57–1.68 Å
P: neighbours 4 O at 1.50–1.57 Å
O: neighbours 0 to 1 Si at 1.57–1.68 Å, 0 to 1 Ta at 1.87–2.13 Å, 0 to 1 P at 1.50–1.57 Å, 0 to 3 Na at 2.23–3.03 Å, 0 to 1 Mg at 1.97–2.31 Å
Volume 1509.7 Å³ per formula unit, formation energy -7915 kcal/mol

### Na12Mg4Ta2Si3P6O36
Space group P3c1 (No. 158), 126 atoms in the conventional cell
Cell: a = 8.950 Å, c = 21.385 Å
Na ×6 at 0.6525 0.0094 0.2427
Na ×6 at 0.2880 0.3335 0.5804
Na ×6 at 0.9926 0.6922 0.9121
Na ×2 at 0.0000 0.0000 0.4946
Na ×2 at 0.6667 0.3333 0.8300
Na ×2 at 0.3333 0.6667 0.1617
Mg ×2 at 0.0000 0.0000 0.3524
Mg ×2 at 0.0000 0.0000 0.6463
Mg ×2 at 0.6667 0.3333 0.6879
Mg ×2 at 0.3333 0.6667 0.0189
Ta ×2 at 0.6667 0.3333 0.9793
Ta ×2 at 0.3333 0.6667 0.3157
Si ×6 at 0.6309 0.6668 0.9211
P ×6 at 0.2948 0.9928 0.2492
P ×6 at 0.9589 0.3301 0.5876
O ×6 at 0.1950 0.9868 0.3069
O ×6 at 0.7811 0.9740 0.6898
O ×6 at 0.8627 0.3296 0.6456
O ×6 at 0.4769 0.3204 0.0296
O ×6 at 0.5477 0.7026 0.9798
O ×6 at 0.1375 0.6428 0.3584
O ×6 at 0.9907 0.8145 0.4112
O ×6 at 0.9764 0.1697 0.5813
O ×6 at 0.6777 0.1531 0.7511
O ×6 at 0.6210 0.4774 0.9221
O ×6 at 0.3632 0.4959 0.0857
O ×6 at 0.3209 0.8304 0.2499
Volume 741.7 Å³ per formula unit, formation energy -4031 kcal/mol

### Na4MgTaSi2PO12
Space group Cc (No. 9), 84 atoms in the conventional cell
Cell: a = 15.166 Å, b = 9.004 Å, c = 8.899 Å, β = 124.79 °
Na ×4 at 0.1826 0.9168 0.6204
Na ×4 at 0.0212 0.3813 0.2167
Na ×4 at 0.3232 0.4543 0.8946
Na ×4 at 0.2682 0.2512 0.5151
Mg ×4 at 0.3919 0.2574 0.3441
Ta ×4 at 0.1059 0.2526 0.6528
Si ×4 at 0.9969 0.0456 0.2561
Si ×4 at 0.1437 0.5973 0.5385
P ×4 at 0.3463 0.1055 0.9635
O ×4 at 0.3254 0.1475 0.1026
O ×4 at 0.4150 0.4531 0.2732
O ×4 at 0.5270 0.1491 0.4647
O ×4 at 0.1597 0.3712 0.8689
O ×4 at 0.0749 0.0747 0.7347
O ×4 at 0.9587 0.3302 0.5210
O ×4 at 0.2318 0.3275 0.2308
O ×4 at 0.4349 0.3396 0.5919
O ×4 at 0.3404 0.0597 0.4335
O ×4 at 0.2650 0.1851 0.7775
O ×4 at 0.0862 0.1375 0.4448
O ×4 at 0.1510 0.4128 0.5547
Volume 249.5 Å³ per formula unit, formation energy -1356 kcal/mol

### Na9Mg4Ta8Si3P15O72
Space group P1 (No. 1), 111 atoms in the conventional cell
Cell: a = 8.694 Å, b = 8.694 Å, c = 21.974 Å, α = 89.85 °, β = 89.80 °, γ = 60.05 °
Na: neighbours 6 to 8 O at 2.25–3.05 Å
Mg: neighbours 6 O at 1.96–2.19 Å
Ta: neighbours 6 O at 1.85–2.07 Å
Si: neighbours 4 O at 1.55–1.67 Å
P: neighbours 4 O at 1.47–1.61 Å
O: neighbours 0 to 1 P at 1.47–1.61 Å, 0 to 1 Mg at 1.96–2.19 Å, 0 to 2 Na at 2.25–3.05 Å, 0 to 1 Ta at 1.85–2.07 Å, 0 to 1 Si at 1.55–1.67 Å
Volume 1439.1 Å³ per formula unit, formation energy -7163 kcal/mol

### Na3MgTa5Si3P6O36
Space group P3c1 (No. 158), 108 atoms in the conventional cell
Cell: a = 8.672 Å, c = 22.126 Å
Na ×2 at 0.6667 0.3333 0.4987
Na ×2 at 0.3333 0.6667 0.8286
Na ×2 at 0.0000 0.0000 0.1641
Mg ×2 at 0.3333 0.6667 0.6918
Ta ×2 at 0.6667 0.3333 0.3563
Ta ×2 at 0.6667 0.3333 0.6445
Ta ×2 at 0.3333 0.6667 0.9784
Ta ×2 at 0.0000 0.0000 0.0198
Ta ×2 at 0.0000 0.0000 0.3088
Si ×6 at 0.2855 0.9973 0.9152
P ×6 at 0.9584 0.3331 0.2497
P ×6 at 0.6206 0.6687 0.5874
O ×6 at 0.8450 0.3215 0.3048
O ×6 at 0.4752 0.3217 0.6929
O ×6 at 0.5412 0.6879 0.6438
O ×6 at 0.1334 0.6390 0.0306
O ×6 at 0.2003 0.0403 0.9731
O ×6 at 0.8047 0.9755 0.3549
O ×6 at 0.6707 0.1577 0.4088
O ×6 at 0.6508 0.5051 0.5887
O ×6 at 0.3639 0.4981 0.7517
O ×6 at 0.2875 0.8155 0.9257
O ×6 at 0.0279 0.8342 0.0773
O ×6 at 0.9704 0.1618 0.2485
Volume 720.5 Å³ per formula unit, formation energy -3586 kcal/mol

### Na21Mg8Ta4Si3P15O72
Space group P1 (No. 1), 123 atoms in the conventional cell
Cell: a = 8.861 Å, b = 8.864 Å, c = 21.574 Å, α = 89.45 °, β = 89.61 °, γ = 60.15 °
Na: neighbours 6 to 9 O at 2.26–3.05 Å
Mg: neighbours 6 O at 1.92–2.19 Å
Ta: neighbours 6 O at 1.85–2.07 Å
Si: neighbours 4 O at 1.55–1.71 Å
P: neighbours 4 O at 1.49–1.62 Å
O: neighbours 0 to 1 P at 1.49–1.62 Å, 0 to 1 Mg at 1.92–2.19 Å, 0 to 3 Na at 2.26–3.05 Å, 0 to 1 Ta at 1.85–2.07 Å, 0 to 1 Si at 1.55–1.71 Å
Volume 1469.7 Å³ per formula unit, formation energy -7825 kcal/mol

### Na15Mg4Ta8Si9P9O72
Space group P1 (No. 1), 117 atoms in the conventional cell
Cell: a = 8.830 Å, b = 8.833 Å, c = 21.969 Å, α = 90.25 °, β = 90.06 °, γ = 119.98 °
Na: neighbours 5 to 7 O at 2.23–3.03 Å
Mg: neighbours 6 O at 1.94–2.31 Å
Ta: neighbours 6 O at 1.87–2.12 Å
Si: neighbours 4 O at 1.56–1.68 Å
P: neighbours 4 O at 1.48–1.60 Å
O: neighbours 0 to 1 P at 1.48–1.60 Å, 0 to 1 Mg at 1.94–2.31 Å, 0 to 3 Na at 2.23–3.03 Å, 0 to 1 Ta at 1.87–2.12 Å, 0 to 1 Si at 1.56–1.68 Å
Volume 1484.0 Å³ per formula unit, formation energy -7684 kcal/mol

### Na3MgTaSiP2O12
Space group Cc (No. 9), 240 atoms in the conventional cell
Cell: a = 15.369 Å, b = 8.842 Å, c = 21.650 Å, β = 90.46 °
Na ×4 at 0.5082 0.4976 0.5070
Na ×4 at 0.6706 0.9946 0.1740
Na ×4 at 0.8322 0.5386 0.8407
Na ×4 at 0.5095 0.1498 0.7517
Na ×4 at 0.8126 0.1895 0.7691
Na ×4 at 0.6779 0.6413 0.4128
Na ×4 at 0.9784 0.6648 0.4251
Na ×4 at 0.8447 0.1343 0.0808
Na ×4 at 0.5119 0.1861 0.0934
Mg ×4 at 0.5025 0.5034 0.6456
Mg ×4 at 0.6635 0.0023 0.3126
Mg ×4 at 0.8313 0.4976 0.9794
Ta ×4 at 0.9983 0.9909 0.3531
Ta ×4 at 0.6693 0.9970 0.0208
Ta ×4 at 0.8350 0.4998 0.6866
Si ×4 at 0.5021 0.8028 0.7445
Si ×4 at 0.8126 0.8522 0.4149
Si ×4 at 0.9830 0.3488 0.0798
P ×4 at 0.8542 0.8595 0.7434
P ×4 at 0.6468 0.3690 0.7521
P ×4 at 0.6655 0.2903 0.4132
P ×4 at 0.5201 0.8444 0.4144
P ×4 at 0.8279 0.7863 0.0829
P ×4 at 0.6866 0.3523 0.0773
O ×4 at 0.9976 0.2019 0.6855
O ×4 at 0.8929 0.9099 0.6838
O ×4 at 0.5838 0.4067 0.7023
O ×4 at 0.9914 0.8131 0.3068
O ×4 at 0.6089 0.5735 0.3155
O ×4 at 0.9224 0.1083 0.2982
O ×4 at 0.6639 0.1952 0.3571
O ×4 at 0.5574 0.9047 0.3555
O ×4 at 0.7496 0.8905 0.3601
O ×4 at 0.6574 0.8167 0.9720
O ×4 at 0.7693 0.0790 0.9801
O ×4 at 0.5838 0.1117 0.9701
O ×4 at 0.8232 0.6753 0.0321
O ×4 at 0.7244 0.3958 0.0166
O ×4 at 0.9252 0.3875 0.0217
O ×4 at 0.8212 0.3020 0.6464
O ×4 at 0.9320 0.5693 0.6417
O ×4 at 0.7499 0.6003 0.6316
O ×4 at 0.9086 0.1157 0.5810
O ×4 at 0.9943 0.8271 0.5875
O ×4 at 0.5953 0.5929 0.5858
O ×4 at 0.5782 0.3839 0.4167
O ×4 at 0.5219 0.6687 0.4152
O ×4 at 0.9092 0.9371 0.4097
O ×4 at 0.5783 0.0783 0.2488
O ×4 at 0.6624 0.8002 0.2544
O ×4 at 0.7691 0.0646 0.2554
O ×4 at 0.7473 0.8949 0.0831
O ×4 at 0.6848 0.1742 0.0824
O ×4 at 0.5754 0.9454 0.0784
O ×4 at 0.7404 0.6026 0.9187
O ×4 at 0.8303 0.3260 0.9152
O ×4 at 0.9305 0.5949 0.9246
O ×4 at 0.9077 0.4013 0.7493
O ×4 at 0.8475 0.6835 0.7449
O ×4 at 0.7371 0.4476 0.7465
Volume 245.2 Å³ per formula unit, formation energy -1280 kcal/mol

* * *

# Relaxed crystal structure

### Na3MgTaSiP2O12
Space group Cc (No. 9), 80 atoms in the conventional cell
Cell: a = 15.144 Å, b = 8.824 Å, c = 8.990 Å, β = 123.16 °
Na ×4 at 0.8031 0.1645 0.9393
Na ×4 at 0.5314 0.1142 0.8039
Na ×4 at 0.1587 0.9370 0.1856
Mg ×4 at 0.5953 0.2402 0.5589
Ta ×4 at 0.3960 0.2517 0.9509
Si ×4 at 0.6389 0.8903 0.7521
P ×4 at 0.4955 0.4618 0.7633
P ×4 at 0.3576 0.8921 0.7700
O ×4 at 0.6509 0.0644 0.7246
O ×4 at 0.3667 0.0686 0.7953
O ×4 at 0.9269 0.0596 0.5884
O ×4 at 0.5501 0.5598 0.9235
O ×4 at 0.2468 0.8462 0.7055
O ×4 at 0.7485 0.7948 0.8080
O ×4 at 0.3814 0.8645 0.6220
O ×4 at 0.6085 0.8705 0.8910
O ×4 at 0.4362 0.8152 0.9418
O ×4 at 0.5466 0.7974 0.5671
O ×4 at 0.5701 0.3635 0.7442
O ×4 at 0.4110 0.3598 0.7644
Volume 251.4 Å³ per formula unit, formation energy -1279 kcal/mol